## Relaxed crystal structure (calculated, ±0.7 kcal/mol per atom)

Ag5Ba2LaS6
Space group C2/m (No. 12), 28 atoms in the conventional cell
Cell: a = 13.881 Å, b = 4.223 Å, c = 11.172 Å, β = 94.59 °
Ba ×4 at 0.7508 0.5000 0.7086
La ×2 at 0.5000 0.0000 0.5000
Ag ×4 at 0.8520 0.5000 0.0348
Ag ×4 at 0.9798 0.0000 0.7452
Ag ×2 at 0.0000 0.0000 0.0000
S ×4 at 0.5865 0.0000 0.7431
S ×4 at 0.8419 0.0000 0.8987
S ×4 at 0.6340 0.5000 0.4490
Volume 326.4 Å³ per formula unit, formation energy -406 kcal/mol